Relaxed crystal structures (computed, machine-learned potential, ±0.05 eV/atom)

### MgCu2Si4O12
Space group P-1 (No. 2), 19 atoms in the conventional cell
Cell: a = 5.230 Å, b = 5.602 Å, c = 7.109 Å, α = 83.64 °, β = 81.27 °, γ = 83.81 °
Mg ×1 at 0.0000 0.0000 0.0000; neighbours 6 O at 2.00–2.19 Å
Cu ×2 at 0.5096 0.8225 0.1859; neighbours 4 O at 1.79–1.85 Å
Si ×2 at 0.2944 0.7905 0.6169; neighbours 4 O at 1.61–1.63 Å
Si ×2 at 0.7743 0.5882 0.8011; neighbours 4 O at 1.61–1.63 Å
O ×2 at 0.2373 0.0143 0.7511; neighbours 1 Si at 1.63 Å, 1 Cu at 1.82 Å, 1 Mg at 2.00 Å
O ×2 at 0.7302 0.7844 0.9595; neighbours 1 Si at 1.63 Å, 1 Cu at 1.85 Å, 1 Mg at 2.02 Å
O ×2 at 0.2964 0.8956 0.3971; neighbours 1 Si at 1.61 Å, 1 Cu at 1.79 Å
O ×2 at 0.5574 0.6256 0.6583; neighbours 2 Si at 1.62 Å
O ×2 at 0.2509 0.6862 0.0982; neighbours 1 Si at 1.63 Å, 1 Cu at 1.84 Å, 1 Mg at 2.19 Å
O ×2 at 0.0609 0.6182 0.6875; neighbours 2 Si at 1.61–1.62 Å
Volume 203.7 Å³ per formula unit, formation energy -2.438 eV/atom

---

### Ag3PO4
Space group R3c (No. 161), 48 atoms in the conventional cell
Cell: a = 8.452 Å, c = 10.548 Å
Ag ×18 at 0.6490 0.0706 0.9625; neighbours 4 O at 2.25–2.46 Å
P ×6 at 0.6667 0.3333 0.7063; neighbours 4 O at 1.54 Å
O ×18 at 0.9674 0.1539 0.9205; neighbours 1 P at 1.54 Å, 3 Ag at 2.25–2.46 Å
O ×6 at 0.6667 0.3333 0.5596; neighbours 1 P at 1.55 Å, 3 Ag at 2.38 Å
Volume 108.8 Å³ per formula unit, formation energy -1.296 eV/atom

---

### Li3NiFe4O8
Space group C2/m (No. 12), 32 atoms in the conventional cell
Cell: a = 10.214 Å, b = 5.845 Å, c = 5.850 Å, β = 124.89 °
Li ×4 at 0.7500 0.7500 0.0000; neighbours 6 O at 2.09–2.15 Å
Li ×2 at 0.0000 0.0000 0.0000; neighbours 6 O at 2.07–2.13 Å
Fe ×2 at 0.5000 0.0000 0.0000; neighbours 6 O at 2.03 Å
Fe ×2 at 0.0000 0.0000 0.5000; neighbours 6 O at 2.10–2.14 Å
Fe ×4 at 0.7500 0.7500 0.5000; neighbours 6 O at 1.99–2.05 Å
Ni ×2 at 0.5000 0.0000 0.5000; neighbours 6 O at 2.06 Å
O ×4 at 0.7543 0.5000 0.2730; neighbours 2 Fe at 1.99 Å, 1 Ni at 2.06 Å, 3 Li at 2.13 Å
O ×8 at 0.5062 0.2452 0.2529; neighbours 3 Fe at 2.03–2.10 Å, 1 Ni at 2.06 Å, 2 Li at 2.07–2.15 Å
O ×4 at 0.7441 0.0000 0.2492; neighbours 4 Fe at 2.05–2.14 Å, 2 Li at 2.09 Å
Volume 143.2 Å³ per formula unit, formation energy -1.804 eV/atom

---

### Nd4NiGa18
Space group I4/mmm (No. 139), 46 atoms in the conventional cell
Cell: a = 4.293 Å, c = 46.873 Å
Nd ×4 at 0.0000 0.0000 0.3062; neighbours 18 Ga at 3.25–4.04 Å, 4 Nd at 4.29 Å
Nd ×4 at 0.0000 0.0000 0.0787; neighbours 16 Ga at 3.19–3.53 Å, 1 Ni at 3.69 Å, 4 Nd at 4.29 Å
Ga ×4 at 0.0000 0.0000 0.3912; neighbours 5 Ga at 2.39–2.56 Å, 5 Nd at 3.35–3.98 Å
Ga ×8 at 0.0000 0.5000 0.0271; neighbours 2 Ni at 2.50 Å, 7 Ga at 2.54–3.04 Å, 2 Nd at 3.23 Å
Ga ×8 at 0.0000 0.5000 0.1384; neighbours 8 Ga at 2.56–3.04 Å, 4 Nd at 3.37–3.53 Å
Ga ×4 at 0.0000 0.0000 0.4422; neighbours 5 Ga at 2.39–2.58 Å, 4 Nd at 3.19 Å
Ga ×4 at 0.0000 0.0000 0.1688; neighbours 5 Ga at 2.40–2.58 Å, 4 Nd at 3.25 Å
Ga ×4 at 0.0000 0.0000 0.2201; neighbours 5 Ga at 2.40–2.56 Å, 5 Nd at 3.28–4.04 Å
Ga ×4 at 0.0000 0.5000 0.2500; neighbours 8 Ga at 2.56–3.04 Å, 4 Nd at 3.40 Å
Ni ×2 at 0.0000 0.0000 0.0000; neighbours 8 Ga at 2.50 Å, 2 Nd at 3.69 Å
Volume 431.9 Å³ per formula unit, formation energy -0.518 eV/atom

---

### TiS2
Space group P1 (No. 1), 6 atoms in the conventional cell
Cell: a = 4.553 Å, b = 4.861 Å, c = 4.895 Å, α = 100.97 °, β = 98.85 °, γ = 104.93 °
Ti ×1 at 0.2807 0.5215 0.2343; neighbours 7 S at 2.43–2.63 Å
Ti ×1 at 0.7888 0.2441 0.5436; neighbours 7 S at 2.41–2.71 Å
S ×1 at 0.3899 0.0180 0.1169; neighbours 1 S at 2.09 Å, 3 Ti at 2.41–2.60 Å
S ×1 at 0.8138 0.0839 0.9873; neighbours 1 S at 2.09 Å, 3 Ti at 2.44–2.71 Å
S ×1 at 0.8707 0.7082 0.4126; neighbours 4 Ti at 2.41–2.70 Å
S ×1 at 0.3561 0.4242 0.7053; neighbours 4 Ti at 2.43–2.63 Å
Volume 50.2 Å³ per formula unit, formation energy -1.081 eV/atom

---

### Cs5FeO4
Space group P2_1/c (No. 14), 40 atoms in the conventional cell
Cell: a = 8.731 Å, b = 10.633 Å, c = 11.101 Å, β = 97.29 °
Cs ×4 at 0.0384 0.8311 0.5329; neighbours 6 O at 2.83–3.91 Å
Cs ×4 at 0.7260 0.8517 0.7607; neighbours 4 O at 2.74–3.22 Å
Cs ×4 at 0.4423 0.6918 0.5226; neighbours 4 O at 2.75–3.13 Å
Cs ×4 at 0.1106 0.9919 0.8593; neighbours 5 O at 2.94–3.29 Å
Cs ×4 at 0.3933 0.0352 0.6385; neighbours 4 O at 2.83–3.66 Å
Fe ×4 at 0.2198 0.6690 0.7682; neighbours 4 O at 1.89–1.92 Å
O ×4 at 0.2064 0.5745 0.6202; neighbours 1 Fe at 1.92 Å, 5 Cs at 2.74–3.19 Å
O ×4 at 0.2893 0.5636 0.9046; neighbours 1 Fe at 1.92 Å, 6 Cs at 2.84–3.91 Å
O ×4 at 0.0196 0.7303 0.7838; neighbours 1 Fe at 1.89 Å, 5 Cs at 2.83–3.13 Å
O ×4 at 0.3619 0.8024 0.7565; neighbours 1 Fe at 1.90 Å, 7 Cs at 2.83–3.66 Å
Volume 255.6 Å³ per formula unit, formation energy -1.507 eV/atom

---

Relaxed crystal structures (±5 kJ/mol per atom)

LiMgHg2
Space group Fm-3m (No. 225), 16 atoms in the conventional cell
Cell: a = 6.684 Å
Li ×4; neighbours 8 Hg at 2.89 Å, 6 Mg at 3.34 Å
Mg ×4; neighbours 8 Hg at 2.89 Å, 6 Li at 3.34 Å
Hg ×8; neighbours 4 Mg at 2.89 Å, 4 Li at 2.89 Å
Volume 74.7 Å³ per formula unit, formation energy -142 kJ/mol

CeEr3
Space group Pm-3m (No. 221), 4 atoms in the conventional cell
Cell: a = 4.971 Å
Ce ×1; neighbours 12 Er at 3.52 Å, 6 Ce at 4.97 Å
Er ×3; neighbours 4 Ce at 3.52 Å, 8 Er at 3.52 Å
Volume 122.8 Å³ per formula unit, formation energy 17 kJ/mol

KCu4As3O12
Space group C2/c (No. 15), 80 atoms in the conventional cell
Cell: a = 12.207 Å, b = 12.417 Å, c = 7.307 Å, β = 118.32 °
K ×4; neighbours 10 O at 2.63–3.39 Å
Cu ×8; neighbours 5 O at 1.94–2.35 Å
Cu ×4; neighbours 4 O at 1.91 Å
Cu ×4; neighbours 4 O at 1.98 Å
As ×8; neighbours 4 O at 1.67–1.71 Å
As ×4; neighbours 4 O at 1.67–1.73 Å
O ×8; neighbours 1 As at 1.67 Å, 1 Cu at 1.96 Å, 2 K at 2.63–2.73 Å
O ×8; neighbours 1 As at 1.68 Å, 1 Cu at 1.95 Å, 1 K at 3.39 Å
O ×8; neighbours 1 As at 1.71 Å, 2 Cu at 1.91–1.98 Å
O ×8; neighbours 1 As at 1.73 Å, 2 Cu at 1.92–1.94 Å
O ×8; neighbours 1 As at 1.67 Å, 1 Cu at 2.01 Å, 1 K at 2.76 Å
O ×8; neighbours 1 As at 1.69 Å, 2 Cu at 1.98–2.35 Å, 1 K at 2.74 Å
Volume 243.7 Å³ per formula unit, formation energy -2602 kJ/mol

Li4Ti11O24
Space group C2/m (No. 12), 78 atoms in the conventional cell
Cell: a = 19.161 Å, b = 5.918 Å, c = 8.333 Å, β = 114.82 °
Li ×4; neighbours 4 O at 1.95 Å
Li ×4; neighbours 4 O at 1.92–1.96 Å
Ti ×8; neighbours 6 O at 1.86–2.10 Å, 2 Ti at 2.84 Å
Ti ×4; neighbours 6 O at 1.82–2.15 Å
Ti ×4; neighbours 6 O at 1.86–2.07 Å, 2 Ti at 2.84 Å
Ti ×4; neighbours 6 O at 1.93–2.00 Å
Ti ×2; neighbours 6 O at 1.95–1.99 Å
O ×8; neighbours 3 Ti at 1.95–2.10 Å, 1 Li at 1.95 Å
O ×8; neighbours 2 Ti at 1.86 Å, 1 Li at 1.92 Å
O ×4; neighbours 1 Li at 1.93 Å, 3 Ti at 1.96–2.15 Å
O ×4; neighbours 3 Ti at 1.82–2.05 Å
O ×4; neighbours 2 Ti at 1.86 Å, 1 Li at 1.96 Å
O ×4; neighbours 3 Ti at 1.95 Å
O ×4; neighbours 1 Li at 1.96 Å, 3 Ti at 2.00–2.02 Å
O ×8; neighbours 3 Ti at 1.91–2.07 Å
O ×4; neighbours 1 Li at 1.96 Å, 3 Ti at 1.99–2.00 Å
Volume 428.8 Å³ per formula unit, formation energy -11623 kJ/mol

Pb3P
Space group Cc (No. 9), 16 atoms in the conventional cell
Cell: a = 11.090 Å, b = 6.770 Å, c = 5.843 Å, β = 90.10 °
P ×4; neighbours 5 Pb at 2.71–3.03 Å
Pb ×4; neighbours 1 P at 2.71 Å, 8 Pb at 3.27–3.62 Å
Pb ×4; neighbours 1 P at 2.71 Å, 8 Pb at 3.27–3.62 Å
Pb ×4; neighbours 3 P at 2.80–3.03 Å, 4 Pb at 3.33–3.45 Å
Volume 109.7 Å³ per formula unit, formation energy 58 kJ/mol

NaHoF4
Space group I4_1/amd (No. 141), 24 atoms in the conventional cell
Cell: a = 5.391 Å, c = 10.682 Å
Na ×4; neighbours 8 F at 2.39 Å
Ho ×4; neighbours 8 F at 2.27 Å
F ×16; neighbours 2 Ho at 2.27 Å, 2 Na at 2.39 Å
Volume 77.6 Å³ per formula unit, formation energy -2292 kJ/mol